## Relaxed crystal structures (calculated, ±0.05 eV/atom)

Ni3TiSn2P6O24
Space group R3 (No. 146), 108 atoms in the conventional cell
Cell: a = 8.571 Å, c = 20.105 Å
Ti ×3 at 0.6667 0.3333 0.1831; neighbours 6 O at 1.83–2.09 Å
Ni ×3 at 0.6667 0.3333 0.4826; neighbours 6 O at 1.94–2.12 Å
Ni ×3 at 0.6667 0.3333 0.6866; neighbours 6 O at 1.96–2.17 Å
Ni ×3 at 0.6667 0.3333 0.9795; neighbours 6 O at 1.95–2.09 Å
Sn ×3 at 0.6667 0.3333 0.3354; neighbours 6 O at 2.06–2.09 Å
Sn ×3 at 0.6667 0.3333 0.8357; neighbours 6 O at 2.05 Å
P ×9 at 0.9986 0.2986 0.7475; neighbours 4 O at 1.47–1.56 Å
P ×9 at 0.6310 0.9628 0.9173; neighbours 4 O at 1.48–1.61 Å
O ×9 at 0.6646 0.1225 0.6479; neighbours 1 P at 1.48 Å, 1 Ni at 1.96 Å
O ×9 at 0.1623 0.4928 0.7401; neighbours 1 P at 1.56 Å, 1 Sn at 2.06 Å, 1 Ni at 2.12 Å
O ×9 at 0.6819 0.5307 0.1420; neighbours 1 P at 1.55 Å, 1 Ti at 1.83 Å
O ×9 at 0.8337 0.3198 0.7648; neighbours 1 P at 1.55 Å, 1 Sn at 2.06 Å, 1 Ni at 2.17 Å
O ×9 at 0.5483 0.8633 0.8550; neighbours 1 P at 1.48 Å, 1 Ni at 1.94 Å
O ×9 at 0.8337 0.9996 0.9257; neighbours 1 P at 1.61 Å, 1 Ti at 2.09 Å, 1 Sn at 2.09 Å
O ×9 at 0.6628 0.1582 0.9061; neighbours 1 P at 1.57 Å, 1 Sn at 2.05 Å, 1 Ni at 2.09 Å
O ×9 at 0.8804 0.3461 0.0192; neighbours 1 P at 1.47 Å, 1 Ni at 1.95 Å
Volume 426.3 Å³ per formula unit, formation energy -2.225 eV/atom

---

Mg6MnAl
Space group Amm2 (No. 38), 16 atoms in the conventional cell
Cell: a = 4.932 Å, b = 6.197 Å, c = 10.715 Å
Mg ×4 at 0.5000 0.2550 0.0851; neighbours 2 Al at 3.00–3.19 Å, 8 Mg at 3.04–3.16 Å, 2 Mn at 3.04 Å
Mg ×2 at 0.5000 0.5000 0.8322; neighbours 10 Mg at 3.04–3.11 Å, 2 Al at 3.10 Å
Mg ×4 at 0.0000 0.2472 0.9157; neighbours 2 Mn at 3.02–3.17 Å, 8 Mg at 3.06–3.13 Å, 2 Al at 3.06 Å
Mg ×2 at 0.0000 0.5000 0.6667; neighbours 10 Mg at 3.04–3.09 Å, 2 Mn at 3.10 Å
Mn ×2 at 0.0000 0.5000 0.1725; neighbours 2 Al at 2.97 Å, 10 Mg at 3.02–3.17 Å
Al ×2 at 0.5000 0.5000 0.3266; neighbours 2 Mn at 2.97 Å, 10 Mg at 3.00–3.19 Å
Volume 163.8 Å³ per formula unit, formation energy 0.049 eV/atom

---

LiSbP4O12
Space group P2_1/c (No. 14), 72 atoms in the conventional cell
Cell: a = 7.218 Å, b = 8.595 Å, c = 15.949 Å, β = 114.00 °
Li ×4 at 0.9504 0.3765 0.1154; neighbours 4 O at 1.90–2.05 Å
Sb ×4 at 0.5100 0.3510 0.6075; neighbours 4 O at 1.99–2.25 Å
P ×4 at 0.9945 0.7250 0.0592; neighbours 4 O at 1.46–1.63 Å
P ×4 at 0.6128 0.9835 0.7242; neighbours 4 O at 1.48–1.57 Å
P ×4 at 0.4079 0.7613 0.5692; neighbours 4 O at 1.48–1.59 Å
P ×4 at 0.9497 0.9685 0.1798; neighbours 4 O at 1.46–1.61 Å
O ×4 at 0.5024 0.6047 0.5720; neighbours 1 P at 1.50 Å, 1 Sb at 2.25 Å
O ×4 at 0.5754 0.8630 0.6460; neighbours 2 P at 1.56–1.59 Å
O ×4 at 0.1648 0.0531 0.2069; neighbours 2 P at 1.57–1.61 Å
O ×4 at 0.9227 0.7271 0.9580; neighbours 1 P at 1.48 Å, 1 Li at 1.97 Å
O ×4 at 0.4751 0.9457 0.7711; neighbours 1 P at 1.50 Å, 1 Sb at 2.06 Å
O ×4 at 0.7618 0.2452 0.8938; neighbours 2 P at 1.57–1.63 Å
O ×4 at 0.9491 0.5967 0.1081; neighbours 1 P at 1.46 Å, 1 Li at 1.90 Å
O ×4 at 0.4033 0.6456 0.8096; neighbours 1 P at 1.48 Å, 1 Sb at 2.14 Å
O ×4 at 0.9216 0.8887 0.0860; neighbours 2 P at 1.58–1.62 Å
O ×4 at 0.0539 0.3627 0.2496; neighbours 1 P at 1.46 Å, 1 Li at 1.96 Å
O ×4 at 0.8061 0.1073 0.1513; neighbours 1 P at 1.52 Å, 1 Sb at 1.99 Å
O ×4 at 0.6589 0.3389 0.0212; neighbours 1 P at 1.48 Å, 1 Li at 2.05 Å
Volume 226.0 Å³ per formula unit, formation energy -2.305 eV/atom